# Bond lengths by coordination number (computed)

| bond | neighbours | average length, median (Å) | average length, middle 80% (Å) | crystals | example |
| --- | --- | --- | --- | --- | --- |
| Tm(III)–O | 4 | 2.12 | 2.12–2.12 | 4 | Cs3TmO3 |
| Tm(III)–O | 6 | 2.25 | 2.21–2.27 | 49 | LiTmO2 |
| Tm(III)–O | 7 | 2.33 | 2.30–2.36 | 10 | Tm2P4O13 |
| Tm(III)–O | 8 | 2.35 | 2.31–2.37 | 7 | Tm2Zr2O7 |